## Polymorphs of ZrPt2In (calculated, ±0.6 kcal/mol)

a) P4/mmm, 71.5 Å³ per formula unit, relative energy 6.9 kcal/mol; a = 3.409 Å, c = 6.155 Å
   Zr (0.000, 0.000, 0.500): 8 Pt at 2.82 Å, 2 In at 3.08 Å, 4 Zr at 3.41 Å
   In (0.000, 0.000, 0.000): 8 Pt at 2.90 Å, 2 Zr at 3.08 Å, 4 In at 3.41 Å
   Pt (0.500, 0.500, 0.263): 4 Zr at 2.82 Å, 4 In at 2.90 Å, 2 Pt at 2.92–3.23 Å

b) Fm-3m, 70.2 Å³ per formula unit, relative energy 0.0 kcal/mol; a = 6.548 Å
   Zr (0.000, 0.000, 0.500): 8 Pt at 2.84 Å, 6 In at 3.27 Å
   In (0.500, 0.500, 0.000): 8 Pt at 2.84 Å, 6 Zr at 3.27 Å
   Pt (0.250, 0.250, 0.250): 4 Zr at 2.84 Å, 4 In at 2.84 Å, 6 Pt at 3.27 Å

* * *

## Polymorphs of ZrPt3 (±3 kJ/mol)

a) P6_3/mmc, 63.6 Å³ per formula unit, energy above the lowest 0.0 kJ/mol; a = 5.638 Å, c = 9.239 Å
   Zr (0.000, 0.000, 0.500): 12 Pt at 2.82–2.84 Å, 6 Zr at 3.99 Å
   Zr (0.333, 0.667, 0.250): 12 Pt at 2.82 Å, 6 Zr at 3.99 Å
   Pt (0.500, 0.500, 0.500): 8 Pt at 2.82 Å, 4 Zr at 2.82 Å
   Pt (0.830, 0.660, 0.250): 8 Pt at 2.76–2.88 Å, 4 Zr at 2.82–2.84 Å

b) Pm-3m, 63.5 Å³ per formula unit, energy above the lowest 2.6 kJ/mol; a = 3.990 Å
   Zr (0.000, 0.000, 0.000): 12 Pt at 2.82 Å, 6 Zr at 3.99 Å
   Pt (0.500, 0.500, 0.000): 8 Pt at 2.82 Å, 4 Zr at 2.82 Å

* * *

## Crystal structures (±0.05 eV per atom)

ZrPt8
Space group I4/mmm (No. 139), 18 atoms in the conventional cell
Cell: a = 8.370 Å, c = 3.943 Å
Zr ×2 at 0.0000 0.0000 0.0000; neighbours 12 Pt at 2.78 Å, 2 Zr at 3.94 Å
Pt ×8 at 0.8326 0.5000 0.5000; neighbours 1 Zr at 2.78 Å, 11 Pt at 2.79–2.80 Å
Pt ×8 at 0.8345 0.8345 0.5000; neighbours 10 Pt at 2.77–2.81 Å, 2 Zr at 2.78 Å
Volume 138.1 Å³ per formula unit, formation energy −4.54 eV per formula unit

ZrPt3
Space group P6_3/mmc (No. 194), 16 atoms in the conventional cell
Cell: a = 5.638 Å, c = 9.239 Å
Zr ×2 at 0.0000 0.0000 0.5000; neighbours 12 Pt at 2.82–2.84 Å, 6 Zr at 3.99 Å
Zr ×2 at 0.3333 0.6667 0.2500; neighbours 12 Pt at 2.82 Å, 6 Zr at 3.99 Å
Pt ×6 at 0.5000 0.5000 0.5000; neighbours 8 Pt at 2.82 Å, 4 Zr at 2.82 Å
Pt ×6 at 0.8299 0.6599 0.2500; neighbours 8 Pt at 2.76–2.88 Å, 4 Zr at 2.82–2.84 Å
Volume 63.6 Å³ per formula unit, formation energy −4.23 eV per formula unit